# Crystal structures (computed, ±1.2 kcal/mol per atom)

CeNiGa
Space group Pnma (No. 62), 12 atoms in the conventional cell
Cell: a = 7.435 Å, b = 4.508 Å, c = 6.657 Å
Ce ×4 at 0.5297 0.7500 0.6765; neighbours 6 Ni at 2.90–3.66 Å, 7 Ga at 3.08–3.96 Å, 8 Ce at 3.29–4.88 Å
Ga ×4 at 0.3174 0.2500 0.8933; neighbours 4 Ni at 2.44–2.57 Å, 7 Ce at 3.08–3.96 Å
Ni ×4 at 0.8476 0.7500 0.4238; neighbours 4 Ga at 2.44–2.57 Å, 6 Ce at 2.90–3.66 Å
Volume 55.8 Å³ per formula unit, formation energy -46 kcal/mol

CeGaO2
Space group P4mm (No. 99), 4 atoms in the conventional cell
Cell: a = 3.900 Å, c = 3.658 Å
Ce ×1 at 0.5000 0.5000 0.4710; neighbours 8 O at 2.44–2.93 Å
Ga ×1 at 0.0000 0.0000 0.8890; neighbours 4 O at 2.06 Å
O ×2 at 0.5000 0.0000 0.0701; neighbours 2 Ga at 2.06 Å, 4 Ce at 2.44–2.93 Å
Volume 55.6 Å³ per formula unit, formation energy -228 kcal/mol

Ce4Ga2S5O4
Space group P1 (No. 1), 15 atoms in the conventional cell
Cell: a = 3.848 Å, b = 7.778 Å, c = 9.530 Å, α = 78.31 °, β = 78.37 °, γ = 89.85 °
Ce ×1 at 0.8369 0.4211 0.3488; neighbours 4 O at 2.36–2.43 Å, 5 S at 3.08–3.19 Å
Ce ×1 at 0.8245 0.9165 0.3703; neighbours 4 O at 2.21–2.28 Å, 5 S at 2.94–3.74 Å
Ce ×1 at 0.1888 0.5938 0.6482; neighbours 4 O at 2.37–2.41 Å, 5 S at 3.05–3.22 Å
Ce ×1 at 0.1927 0.1113 0.6338; neighbours 4 O at 2.20–2.31 Å, 5 S at 2.89–3.78 Å
Ga ×1 at 0.5120 0.6561 0.9990; neighbours 4 S at 2.22–2.33 Å
Ga ×1 at 0.1545 0.1460 0.0004; neighbours 3 S at 2.54–2.72 Å
S ×1 at 0.6236 0.2973 0.7784; neighbours 1 Ga at 2.57 Å, 4 Ce at 2.89–3.06 Å
S ×1 at 0.6240 0.8353 0.7799; neighbours 1 Ga at 2.22 Å, 5 Ce at 2.99–3.74 Å
S ×1 at 0.4030 0.7236 0.2200; neighbours 1 Ga at 2.23 Å, 4 Ce at 2.96–3.09 Å
S ×1 at 0.4004 0.1809 0.2211; neighbours 1 Ga at 2.54 Å, 5 Ce at 2.94–3.78 Å
S ×1 at 0.0150 0.4888 0.0002; neighbours 3 Ga at 2.31–2.72 Å, 2 Ce at 3.19–3.22 Å
O ×1 at 0.2603 0.3782 0.4987; neighbours 4 Ce at 2.20–2.39 Å
O ×1 at 0.2591 0.8889 0.5029; neighbours 4 Ce at 2.27–2.41 Å
O ×1 at 0.7635 0.6426 0.4960; neighbours 4 Ce at 2.21–2.41 Å
O ×1 at 0.7578 0.1275 0.5024; neighbours 4 Ce at 2.25–2.43 Å
Volume 273.3 Å³ per formula unit, formation energy -876 kcal/mol

Ce8Pd24Ga
Space group Pm-3m (No. 221), 33 atoms in the conventional cell
Cell: a = 8.365 Å
Ce ×8 at 0.7515 0.7515 0.2485; neighbours 12 Pd at 2.94–3.00 Å, 1 Ga at 3.64 Å, 6 Ce at 4.16–4.21 Å
Ga ×1 at 0.5000 0.5000 0.5000; neighbours 6 Pd at 2.45 Å, 8 Ce at 3.64 Å
Pd ×6 at 0.0000 0.0000 0.2466; neighbours 8 Pd at 2.92 Å, 4 Ce at 2.94 Å
Pd ×6 at 0.5000 0.5000 0.2067; neighbours 1 Ga at 2.45 Å, 9 Pd at 2.78–3.47 Å, 4 Ce at 3.00 Å
Pd ×12 at 0.5000 0.0000 0.2394; neighbours 8 Pd at 2.78–3.08 Å, 4 Ce at 2.96 Å
Volume 585.3 Å³ per formula unit, formation energy -689 kcal/mol

CePd2Ga2
Space group P4/nmm (No. 129), 10 atoms in the conventional cell, origin choice 2
Cell: a = 4.353 Å, c = 9.938 Å
Ce ×2 at 0.7500 0.7500 0.2504; neighbours 9 Ga at 3.30–3.73 Å, 9 Pd at 3.30–3.76 Å, 4 Ce at 4.35 Å
Ga ×2 at 0.7500 0.2500 0.5000; neighbours 4 Pd at 2.52 Å, 4 Ce at 3.30 Å
Ga ×2 at 0.7500 0.7500 0.8753; neighbours 5 Pd at 2.45–2.50 Å, 5 Ce at 3.32–3.73 Å
Pd ×2 at 0.7500 0.2500 0.0000; neighbours 4 Ga at 2.50 Å, 4 Pd at 3.08 Å, 4 Ce at 3.31 Å
Pd ×2 at 0.7500 0.7500 0.6288; neighbours 5 Ga at 2.45–2.52 Å, 5 Ce at 3.30–3.76 Å
Volume 94.2 Å³ per formula unit, formation energy -104 kcal/mol

CePd2Ga3
Space group P6/mmm (No. 191), 6 atoms in the conventional cell
Cell: a = 5.359 Å, c = 4.222 Å
Ce ×1 at 0.0000 0.0000 0.0000; neighbours 6 Pd at 3.09 Å, 12 Ga at 3.41 Å, 2 Ce at 4.22 Å
Ga ×3 at 0.5000 0.5000 0.5000; neighbours 4 Pd at 2.62 Å, 4 Ga at 2.68 Å, 4 Ce at 3.41 Å
Pd ×2 at 0.3333 0.6667 0.0000; neighbours 6 Ga at 2.62 Å, 3 Pd at 3.09 Å, 3 Ce at 3.09 Å
Volume 105.0 Å³ per formula unit, formation energy -119 kcal/mol